# Isostructural Na2CuAF6, A = As, Sb and Bi, Fm-3m (No. 225) (computed, ±0.7 kcal/mol per atom)

compound	a (Å)	volume per formula unit (Å³)	formation energy from the elements (kcal/mol)
Na2CuAsF6	8.331	144.6	-480
Na2CuSbF6	8.631	160.7	-493
Na2CuBiF6	8.742	167.0	-490

* * *

# Isostructural Na2CuRCl6, R = Ce, Nd, Eu, Tb, Er, Tm and Lu, Fm-3m (No. 225) (±0.03 eV per atom)

- Na2CuCeCl6: a 10.391 Å, volume per formula unit 280.5 Å³, energy of formation -18.52 eV per formula unit
- Na2CuNdCl6: a 10.325 Å, volume per formula unit 275.2 Å³, energy of formation -18.52 eV per formula unit
- Na2CuEuCl6: a 10.244 Å, volume per formula unit 268.7 Å³, energy of formation -17.68 eV per formula unit
- Na2CuTbCl6: a 10.196 Å, volume per formula unit 265.0 Å³, energy of formation -18.71 eV per formula unit
- Na2CuErCl6: a 10.130 Å, volume per formula unit 259.9 Å³, energy of formation -18.94 eV per formula unit
- Na2CuTmCl6: a 10.107 Å, volume per formula unit 258.1 Å³, energy of formation -18.89 eV per formula unit
- Na2CuLuCl6: a 10.071 Å, volume per formula unit 255.4 Å³, energy of formation -18.81 eV per formula unit

* * *

# Isostructural Na2Q2Ti3O10, Q = La, Nd, Sm, Eu and Gd, I4/mmm (No. 139) (±0.7 kcal/mol per atom)

| compound | a (Å) | c (Å) | energy of formation (kcal/mol) |
| --- | --- | --- | --- |
| Na2La2Ti3O10 | 3.837 | 28.339 | -1297 |
| Na2Nd2Ti3O10 | 3.806 | 28.217 | -1283 |
| Na2Sm2Ti3O10 | 3.797 | 28.161 | -1274 |
| Na2Eu2Ti3O10 | 3.793 | 28.155 | -1229 |
| Na2Gd2Ti3O10 | 3.788 | 28.122 | -1269 |

* * *

# Isostructural Na2T2SiP2O12, T = Ti, Zr and Hf, Cc (No. 9) (±0.03 eV per atom)

compound,a (Å),b (Å),c (Å),β (°),volume per formula unit (Å³),energy of formation (eV per formula unit)
Na2Ti2SiP2O12,14.921,8.653,21.568,90.3,232.1,-54.62
Na2Zr2SiP2O12,15.438,8.966,22.398,90.3,258.4,-58.16
Na2Hf2SiP2O12,15.389,8.934,22.348,90.2,256.0,-58.80

* * *

# Isostructural Na2GTaSi2PO12, G = Ti, Zr and Hf, Cc (No. 9) (±0.03 eV/atom)

compound,a (Å),b (Å),c (Å),β (°),G–O distance (Å),energy of formation (eV/atom)
Na2TiTaSi2PO12,15.189,8.760,8.895,125.2,1.81,-2.931
Na2ZrTaSi2PO12,15.375,8.947,9.024,125.0,1.95,-3.015
Na2HfTaSi2PO12,15.357,8.926,9.012,124.9,1.95,-3.034

* * *

# Isostructural Na2HgEBr6, E = Al, Ga and In, Fm-3m (No. 225) (±0.03 eV per atom)

| compound | a (Å) | volume per formula unit (Å³) | formation energy (eV per formula unit) |
| --- | --- | --- | --- |
| Na2HgAlBr6 | 10.725 | 308.4 | -10.76 |
| Na2HgGaBr6 | 10.699 | 306.2 | -9.57 |
| Na2HgInBr6 | 10.992 | 332.0 | -9.72 |